Crystal structures (computed, ±3 kJ/mol per atom)

### MoW2Te4S2
Space group P-6m2 (No. 187), 9 atoms in the conventional cell
Cell: a = 3.389 Å, c = 28.861 Å
Te ×2 at 0.3333 0.6667 0.2103; neighbours 3 W at 2.69 Å
Te ×2 at 0.3333 0.6667 0.6611; neighbours 3 W at 2.70 Å
Mo ×1 at 0.3333 0.6667 0.5000; neighbours 6 S at 2.46 Å
W ×2 at 0.0000 0.0000 0.2745; neighbours 6 Te at 2.69 Å, 6 W at 3.39 Å
S ×2 at 0.0000 0.0000 0.5517; neighbours 3 Mo at 2.46 Å
Volume 287.0 Å³ per formula unit, formation energy -268 kJ/mol

---

### Mo3WTe4S4
Space group P3m1 (No. 156), 12 atoms in the conventional cell
Cell: a = 3.319 Å, c = 35.522 Å
Te ×1 at 0.3333 0.6667 0.3354; neighbours 3 Mo at 2.68 Å
Te ×1 at 0.3333 0.6667 0.7072; neighbours 3 Mo at 2.68 Å
Te ×1 at 0.3333 0.6667 0.2296; neighbours 3 Mo at 2.68 Å
Te ×1 at 0.3333 0.6667 0.6016; neighbours 3 Mo at 2.68 Å
Mo ×1 at 0.3333 0.6667 0.0975; neighbours 6 S at 2.44 Å
Mo ×1 at 0.6667 0.3333 0.2825; neighbours 6 Te at 2.68 Å, 6 Mo at 3.32 Å
Mo ×1 at 0.6667 0.3333 0.6545; neighbours 6 Te at 2.68 Å, 6 Mo at 3.32 Å
W ×1 at 0.3333 0.6667 0.4685; neighbours 6 S at 2.44 Å
S ×1 at 0.6667 0.3333 0.0549; neighbours 3 Mo at 2.44 Å
S ×1 at 0.6667 0.3333 0.4258; neighbours 3 W at 2.44 Å
S ×1 at 0.6667 0.3333 0.1401; neighbours 3 Mo at 2.44 Å
S ×1 at 0.6667 0.3333 0.5111; neighbours 3 W at 2.44 Å
Volume 338.8 Å³ per formula unit, formation energy -613 kJ/mol

---

### Mo3WTe6S2
Space group P3m1 (No. 156), 12 atoms in the conventional cell
Cell: a = 3.417 Å, c = 35.879 Å
Te ×1 at 0.0000 0.0000 0.7103; neighbours 3 Mo at 2.70 Å
Te ×1 at 0.3333 0.6667 0.0499; neighbours 3 Mo at 2.70 Å
Te ×1 at 0.3333 0.6667 0.4100; neighbours 3 W at 2.70 Å
Te ×1 at 0.3333 0.6667 0.1524; neighbours 3 Mo at 2.70 Å
Te ×1 at 0.3333 0.6667 0.5129; neighbours 3 W at 2.70 Å
Te ×1 at 0.0000 0.0000 0.6078; neighbours 3 Mo at 2.70 Å
Mo ×1 at 0.0000 0.0000 0.1011; neighbours 6 Te at 2.70 Å, 6 Mo at 3.42 Å
Mo ×1 at 0.3333 0.6667 0.2812; neighbours 6 S at 2.47 Å
Mo ×1 at 0.3333 0.6667 0.6592; neighbours 6 Te at 2.70 Å, 6 Mo at 3.42 Å
W ×1 at 0.0000 0.0000 0.4615; neighbours 6 Te at 2.70 Å, 6 W at 3.42 Å
S ×1 at 0.0000 0.0000 0.3226; neighbours 3 Mo at 2.47 Å
S ×1 at 0.0000 0.0000 0.2399; neighbours 3 Mo at 2.47 Å
Volume 362.7 Å³ per formula unit, formation energy -419 kJ/mol

---

### MoWTe3S
Space group P3m1 (No. 156), 12 atoms in the conventional cell
Cell: a = 3.415 Å, c = 37.034 Å
Te ×1 at 0.0000 0.0000 0.3258; neighbours 3 W at 2.70 Å
Te ×1 at 0.0000 0.0000 0.7083; neighbours 3 W at 2.70 Å
Te ×1 at 0.3333 0.6667 0.4174; neighbours 3 Mo at 2.70 Å
Te ×1 at 0.3333 0.6667 0.5168; neighbours 3 Mo at 2.70 Å
Te ×1 at 0.0000 0.0000 0.2260; neighbours 3 W at 2.70 Å
Te ×1 at 0.0000 0.0000 0.6087; neighbours 3 W at 2.70 Å
Mo ×1 at 0.0000 0.0000 0.1014; neighbours 6 S at 2.47 Å
Mo ×1 at 0.0000 0.0000 0.4671; neighbours 6 Te at 2.70 Å, 6 Mo at 3.42 Å
W ×1 at 0.3333 0.6667 0.2759; neighbours 6 Te at 2.70 Å, 6 W at 3.42 Å
W ×1 at 0.3333 0.6667 0.6586; neighbours 6 Te at 2.70 Å, 6 W at 3.42 Å
S ×1 at 0.3333 0.6667 0.0613; neighbours 3 Mo at 2.47 Å
S ×1 at 0.3333 0.6667 0.1416; neighbours 3 Mo at 2.47 Å
Volume 187.0 Å³ per formula unit, formation energy -180 kJ/mol

---

### Mo3WTe4S4
Space group P3m1 (No. 156), 12 atoms in the conventional cell
Cell: a = 3.322 Å, c = 36.631 Å
Te ×1 at 0.6667 0.3333 0.3290; neighbours 3 Mo at 2.68 Å
Te ×1 at 0.0000 0.0000 0.4224; neighbours 3 W at 2.69 Å
Te ×1 at 0.0000 0.0000 0.5253; neighbours 3 W at 2.69 Å
Te ×1 at 0.6667 0.3333 0.2265; neighbours 3 Mo at 2.68 Å
Mo ×1 at 0.6667 0.3333 0.0985; neighbours 6 S at 2.44 Å
Mo ×1 at 0.0000 0.0000 0.2778; neighbours 6 Te at 2.68 Å, 6 Mo at 3.32 Å
Mo ×1 at 0.0000 0.0000 0.6528; neighbours 6 S at 2.44 Å
W ×1 at 0.6667 0.3333 0.4739; neighbours 6 Te at 2.69 Å, 6 W at 3.32 Å
S ×1 at 0.6667 0.3333 0.6940; neighbours 3 Mo at 2.44 Å
S ×1 at 0.0000 0.0000 0.0573; neighbours 3 Mo at 2.44 Å
S ×1 at 0.0000 0.0000 0.1398; neighbours 3 Mo at 2.44 Å
S ×1 at 0.6667 0.3333 0.6116; neighbours 3 Mo at 2.44 Å
Volume 350.1 Å³ per formula unit, formation energy -576 kJ/mol

---

### MoW2Te4S2
Space group P3m1 (No. 156), 9 atoms in the conventional cell
Cell: a = 3.377 Å, c = 30.037 Å
Te ×1 at 0.3333 0.6667 0.4154; neighbours 3 W at 2.70 Å
Te ×1 at 0.6667 0.3333 0.0544; neighbours 3 Mo at 2.69 Å
Te ×1 at 0.6667 0.3333 0.1779; neighbours 3 Mo at 2.69 Å
Te ×1 at 0.3333 0.6667 0.2914; neighbours 3 W at 2.70 Å
Mo ×1 at 0.3333 0.6667 0.1160; neighbours 6 Te at 2.69 Å, 6 Mo at 3.38 Å
W ×1 at 0.3333 0.6667 0.5715; neighbours 6 S at 2.46 Å
W ×1 at 0.6667 0.3333 0.3534; neighbours 6 Te at 2.70 Å, 6 W at 3.38 Å
S ×1 at 0.6667 0.3333 0.5216; neighbours 3 W at 2.46 Å
S ×1 at 0.6667 0.3333 0.6213; neighbours 3 W at 2.46 Å
Volume 296.7 Å³ per formula unit, formation energy -307 kJ/mol

---

### MoWTeS3
Space group P3m1 (No. 156), 12 atoms in the conventional cell
Cell: a = 3.230 Å, c = 33.820 Å
Te ×1 at 0.6667 0.3333 0.0368; neighbours 3 Mo at 2.67 Å, 6 Te at 3.23 Å
Te ×1 at 0.6667 0.3333 0.1499; neighbours 3 Mo at 2.67 Å, 6 Te at 3.23 Å
Mo ×1 at 0.3333 0.6667 0.0933; neighbours 6 Te at 2.67 Å, 6 Mo at 3.23 Å
Mo ×1 at 0.6667 0.3333 0.2898; neighbours 6 S at 2.42 Å
W ×1 at 0.3333 0.6667 0.4695; neighbours 6 S at 2.42 Å
W ×1 at 0.6667 0.3333 0.6502; neighbours 6 S at 2.42 Å
S ×1 at 0.3333 0.6667 0.3353; neighbours 3 Mo at 2.42 Å
S ×1 at 0.3333 0.6667 0.6958; neighbours 3 W at 2.42 Å
S ×1 at 0.6667 0.3333 0.4239; neighbours 3 W at 2.42 Å
S ×1 at 0.6667 0.3333 0.5151; neighbours 3 W at 2.42 Å
S ×1 at 0.3333 0.6667 0.2444; neighbours 3 Mo at 2.42 Å
S ×1 at 0.3333 0.6667 0.6046; neighbours 3 W at 2.42 Å
Volume 152.8 Å³ per formula unit, formation energy -400 kJ/mol

---

### MoW3Te2S6
Space group P3m1 (No. 156), 12 atoms in the conventional cell
Cell: a = 3.234 Å, c = 33.806 Å
Te ×1 at 0.3333 0.6667 0.7148; neighbours 3 W at 2.68 Å, 6 Te at 3.23 Å
Te ×1 at 0.3333 0.6667 0.6012; neighbours 3 W at 2.68 Å, 6 Te at 3.23 Å
Mo ×1 at 0.3333 0.6667 0.4616; neighbours 6 S at 2.42 Å
W ×1 at 0.3333 0.6667 0.1013; neighbours 6 S at 2.42 Å
W ×1 at 0.6667 0.3333 0.2819; neighbours 6 S at 2.42 Å
W ×1 at 0.6667 0.3333 0.6581; neighbours 6 Te at 2.68 Å, 6 W at 3.23 Å
S ×1 at 0.3333 0.6667 0.3275; neighbours 3 W at 2.42 Å
S ×1 at 0.6667 0.3333 0.0557; neighbours 3 W at 2.42 Å
S ×1 at 0.6667 0.3333 0.4162; neighbours 3 Mo at 2.42 Å
S ×1 at 0.6667 0.3333 0.1469; neighbours 3 W at 2.42 Å
S ×1 at 0.6667 0.3333 0.5071; neighbours 3 Mo at 2.42 Å
S ×1 at 0.3333 0.6667 0.2363; neighbours 3 W at 2.42 Å
Volume 306.2 Å³ per formula unit, formation energy -737 kJ/mol

Crystal structures (±0.04 eV/atom)

Mo3WTe2S6
Space group P3m1 (No. 156), 12 atoms in the conventional cell
Cell: a = 3.230 Å, c = 35.040 Å
Te ×1 at 0.3333 0.6667 0.3393; neighbours 3 Mo at 2.67 Å, 6 Te at 3.23 Å
Te ×1 at 0.3333 0.6667 0.2299; neighbours 3 Mo at 2.67 Å, 6 Te at 3.23 Å
Mo ×1 at 0.3333 0.6667 0.0945; neighbours 6 S at 2.42 Å
Mo ×1 at 0.6667 0.3333 0.2846; neighbours 6 Te at 2.67 Å, 6 Mo at 3.23 Å
Mo ×1 at 0.6667 0.3333 0.6488; neighbours 6 S at 2.42 Å
W ×1 at 0.3333 0.6667 0.4751; neighbours 6 S at 2.42 Å
S ×1 at 0.3333 0.6667 0.6926; neighbours 3 Mo at 2.42 Å
S ×1 at 0.6667 0.3333 0.0506; neighbours 3 Mo at 2.42 Å
S ×1 at 0.6667 0.3333 0.4310; neighbours 3 W at 2.42 Å
S ×1 at 0.6667 0.3333 0.1384; neighbours 3 Mo at 2.42 Å
S ×1 at 0.6667 0.3333 0.5191; neighbours 3 W at 2.42 Å
S ×1 at 0.3333 0.6667 0.6049; neighbours 3 Mo at 2.42 Å
Volume 316.6 Å³ per formula unit, formation energy -0.707 eV/atom

---

Mo3WTe4S4
Space group P3m1 (No. 156), 12 atoms in the conventional cell
Cell: a = 3.326 Å, c = 35.336 Å
Te ×1 at 0.0000 0.0000 0.3363; neighbours 3 W at 2.69 Å
Te ×1 at 0.0000 0.0000 0.7070; neighbours 3 Mo at 2.68 Å
Te ×1 at 0.0000 0.0000 0.2298; neighbours 3 W at 2.69 Å
Te ×1 at 0.0000 0.0000 0.6010; neighbours 3 Mo at 2.68 Å
Mo ×1 at 0.0000 0.0000 0.0974; neighbours 6 S at 2.44 Å
Mo ×1 at 0.0000 0.0000 0.4684; neighbours 6 S at 2.44 Å
Mo ×1 at 0.3333 0.6667 0.6541; neighbours 6 Te at 2.68 Å, 6 Mo at 3.33 Å
W ×1 at 0.3333 0.6667 0.2831; neighbours 6 Te at 2.69 Å, 6 W at 3.33 Å
S ×1 at 0.3333 0.6667 0.0547; neighbours 3 Mo at 2.44 Å
S ×1 at 0.3333 0.6667 0.4258; neighbours 3 Mo at 2.44 Å
S ×1 at 0.3333 0.6667 0.1401; neighbours 3 Mo at 2.44 Å
S ×1 at 0.3333 0.6667 0.5111; neighbours 3 Mo at 2.44 Å
Volume 338.5 Å³ per formula unit, formation energy -0.496 eV/atom
Same arrangement of atoms: Mo3WTe4Se4

---

Mo3WTe2S6
Space group P3m1 (No. 156), 12 atoms in the conventional cell
Cell: a = 3.230 Å, c = 34.879 Å
Te ×1 at 0.3333 0.6667 0.4114; neighbours 3 Mo at 2.67 Å, 6 Te at 3.23 Å
Te ×1 at 0.3333 0.6667 0.5213; neighbours 3 Mo at 2.67 Å, 6 Te at 3.23 Å
Mo ×1 at 0.0000 0.0000 0.1022; neighbours 6 S at 2.42 Å
Mo ×1 at 0.0000 0.0000 0.4664; neighbours 6 Te at 2.67 Å, 6 Mo at 3.23 Å
Mo ×1 at 0.3333 0.6667 0.2759; neighbours 6 S at 2.42 Å
W ×1 at 0.3333 0.6667 0.6584; neighbours 6 S at 2.42 Å
S ×1 at 0.0000 0.0000 0.3200; neighbours 3 Mo at 2.42 Å
S ×1 at 0.0000 0.0000 0.7027; neighbours 3 W at 2.42 Å
S ×1 at 0.3333 0.6667 0.0582; neighbours 3 Mo at 2.42 Å
S ×1 at 0.3333 0.6667 0.1463; neighbours 3 Mo at 2.42 Å
S ×1 at 0.0000 0.0000 0.2318; neighbours 3 Mo at 2.42 Å
S ×1 at 0.0000 0.0000 0.6141; neighbours 3 W at 2.42 Å
Volume 315.2 Å³ per formula unit, formation energy -0.708 eV/atom

---

Th2Mo15S20
Space group P-1 (No. 2), 148 atoms in the conventional cell
Cell: a = 6.454 Å, b = 9.211 Å, c = 45.092 Å, α = 90.21 °, β = 90.15 °, γ = 91.77 °
Th: neighbours 8 S at 2.74–3.07 Å
Mo: neighbours 5 S at 2.37–2.58 Å, 4 Mo at 2.61–2.78 Å
S: neighbours 3 to 4 Mo at 2.37–2.58 Å, 0 to 1 Th at 2.74–3.07 Å
Volume 669.8 Å³ per formula unit, formation energy -0.994 eV/atom

---

TiMo2S4
Space group Cm (No. 8), 14 atoms in the conventional cell
Cell: a = 12.891 Å, b = 3.214 Å, c = 5.978 Å, β = 115.04 °
Ti ×2 at 0.7583 0.5000 0.3161; neighbours 6 S at 2.37–2.58 Å, 2 Mo at 2.82 Å
Mo ×2 at 0.7416 0.0000 0.6878; neighbours 6 S at 2.38–2.56 Å, 2 Ti at 2.82 Å
Mo ×2 at 0.9982 0.0000 0.9957; neighbours 6 S at 2.39–2.47 Å
S ×2 at 0.6054 0.5000 0.4410; neighbours 3 Mo at 2.38–2.43 Å, 1 Ti at 2.38 Å
S ×2 at 0.8952 0.0000 0.5566; neighbours 2 Ti at 2.37 Å, 2 Mo at 2.39–2.42 Å
S ×2 at 0.8620 0.5000 0.0289; neighbours 4 Mo at 2.45–2.54 Å, 1 Ti at 2.58 Å
S ×2 at 0.6394 0.0000 0.9739; neighbours 3 Mo at 2.47–2.56 Å, 2 Ti at 2.54 Å
Volume 112.2 Å³ per formula unit, formation energy -1.021 eV/atom

---

UMo6S8
Space group R-3 (No. 148), 45 atoms in the conventional cell
Cell: a = 8.979 Å, c = 11.393 Å
U ×3 at 0.0000 0.0000 0.0000; neighbours 8 S at 2.74–2.92 Å
Mo ×18 at 0.1543 0.6475 0.0693; neighbours 5 S at 2.40–2.57 Å, 4 Mo at 2.65–2.69 Å
S ×6 at 0.3333 0.6667 0.9071; neighbours 3 Mo at 2.40 Å, 1 U at 2.74 Å
S ×18 at 0.2847 0.9582 0.0838; neighbours 4 Mo at 2.43–2.57 Å, 1 U at 2.92 Å
Volume 265.2 Å³ per formula unit, formation energy -0.983 eV/atom
Same arrangement of atoms: DyMo6Se8, TlMo6S8, NdMo6S8, SnMo6S8

---

V2MoS4
Space group Cm (No. 8), 14 atoms in the conventional cell
Cell: a = 12.684 Å, b = 3.238 Å, c = 5.862 Å, β = 114.41 °
V ×2 at 0.9995 0.0000 0.9943; neighbours 6 S at 2.40–2.44 Å
V ×2 at 0.7579 0.5000 0.3210; neighbours 6 S at 2.31–2.57 Å, 2 Mo at 2.76 Å
Mo ×2 at 0.7415 0.0000 0.6858; neighbours 6 S at 2.36–2.55 Å, 2 V at 2.76 Å
S ×2 at 0.6058 0.5000 0.4416; neighbours 2 V at 2.31–2.40 Å, 2 Mo at 2.37 Å
S ×2 at 0.8919 0.0000 0.5469; neighbours 3 V at 2.32–2.41 Å, 1 Mo at 2.36 Å
S ×2 at 0.6406 0.0000 0.9830; neighbours 4 V at 2.43–2.52 Å, 1 Mo at 2.55 Å
S ×2 at 0.8629 0.5000 0.0274; neighbours 3 V at 2.44–2.57 Å, 2 Mo at 2.54 Å
Volume 109.6 Å³ per formula unit, formation energy -1.050 eV/atom

---

Mo3WS8
Space group P3m1 (No. 156), 12 atoms in the conventional cell
Cell: a = 3.147 Å, c = 33.057 Å
Mo ×1 at 0.0000 0.0000 0.0971; neighbours 6 S at 2.40 Å
Mo ×1 at 0.3333 0.6667 0.2826; neighbours 6 S at 2.40 Å
Mo ×1 at 0.3333 0.6667 0.6547; neighbours 6 S at 2.40 Å
W ×1 at 0.0000 0.0000 0.4686; neighbours 6 S at 2.40 Å
S ×1 at 0.0000 0.0000 0.3298; neighbours 3 Mo at 2.40 Å
S ×1 at 0.0000 0.0000 0.7019; neighbours 3 Mo at 2.40 Å
S ×1 at 0.3333 0.6667 0.0499; neighbours 3 Mo at 2.40 Å
S ×1 at 0.3333 0.6667 0.4211; neighbours 3 W at 2.40 Å
S ×1 at 0.3333 0.6667 0.1444; neighbours 3 Mo at 2.40 Å
S ×1 at 0.3333 0.6667 0.5161; neighbours 3 W at 2.40 Å
S ×1 at 0.0000 0.0000 0.2353; neighbours 3 Mo at 2.40 Å
S ×1 at 0.0000 0.0000 0.6074; neighbours 3 Mo at 2.40 Å
Volume 283.5 Å³ per formula unit, formation energy -0.925 eV/atom